Polymorphs of Nd3Dy (computed, machine-learned potential, ±0.6 kcal/mol)

A) P6_3/mmc, 130.9 Å³ per formula unit, relative energy 0.0 kcal/mol; a = 7.227 Å, c = 5.789 Å
   Nd (0.336, 0.168, 0.750): 4 Dy at 3.56–3.61 Å, 8 Nd at 3.58–3.64 Å
   Dy (0.667, 0.333, 0.250): 12 Nd at 3.56–3.61 Å
B) Pm-3m, 129.1 Å³ per formula unit, relative energy 0.3 kcal/mol; a = 5.054 Å
   Nd (0.000, 0.500, 0.500): 8 Nd at 3.57 Å, 4 Dy at 3.57 Å
   Dy (0.000, 0.000, 0.000): 12 Nd at 3.57 Å


Polymorphs of Nd3Hf (±7 meV/atom)

1) Pm-3m, 117.6 Å³ per formula unit, relative energy 2 meV/atom
   Nd: 14 Nd at 3.46–4.90 Å, 4 Hf at 3.46 Å
   Hf: 12 Nd at 3.46 Å
2) I4/mmm, 117.5 Å³ per formula unit, relative energy 0 meV/atom
   Nd: 14 Nd at 3.46–4.91 Å, 4 Hf at 3.46 Å
   Nd: 12 Nd at 3.46–4.91 Å, 4 Hf at 3.47 Å
   Hf: 12 Nd at 3.46 Å


Polymorphs of Nd3Ho

A) P6_3/mmc, 130.7 Å³ per formula unit, energy above the lowest 0 meV/atom; a = 7.227 Å, c = 5.780 Å
   Nd (0.336, 0.168, 0.750): 4 Ho at 3.55–3.61 Å, 8 Nd at 3.57–3.64 Å
   Ho (0.667, 0.333, 0.250): 12 Nd at 3.55–3.61 Å

B) Pm-3m, 128.9 Å³ per formula unit, energy above the lowest 4 meV/atom; a = 5.052 Å
   Nd (0.000, 0.500, 0.500): 8 Nd at 3.57 Å, 4 Ho at 3.57 Å
   Ho (0.000, 0.000, 0.000): 12 Nd at 3.57 Å

C) I4/mmm, 128.9 Å³ per formula unit, energy above the lowest 4 meV/atom; a = 5.063 Å, c = 10.061 Å
   Nd (0.000, 0.500, 0.250): 8 Nd at 3.57 Å, 4 Ho at 3.57 Å
   Nd (0.000, 0.000, 0.500): 8 Nd at 3.57 Å, 4 Ho at 3.58 Å
   Ho (0.500, 0.500, 0.500): 12 Nd at 3.57 Å


Polymorphs of Nd3I

a) I4/mmm, 118.1 Å³ per formula unit, relative energy 1 meV/atom; a = 4.632 Å, c = 11.007 Å
   Nd (0.500, 0.000, 0.750): 4 I at 3.60 Å
   Nd (0.000, 0.000, 0.500): 4 I at 3.28 Å
   I (0.000, 0.000, 0.000): 12 Nd at 3.28–3.60 Å
b) P6_3/mmc, 114.9 Å³ per formula unit, relative energy 0 meV/atom; a = 6.825 Å, c = 5.698 Å
   Nd (0.168, 0.335, 0.250): 4 I at 3.41–3.46 Å
   I (0.333, 0.667, 0.750): 12 Nd at 3.41–3.46 Å


Polymorphs of Nd3NbO7 (±7 kJ/mol)

A) Cmcm, 152.6 Å³ per formula unit, energy above the lowest 2.4 kJ/mol
   Nd: 7 O at 2.27–2.64 Å
   Nd: 8 O at 2.38–2.69 Å
   Nb: 6 O at 1.98 Å
   O: 2 Nb at 1.98 Å, 2 Nd at 2.64 Å
   O: 4 Nd at 2.27–2.38 Å
   O: 1 Nb at 1.98 Å, 3 Nd at 2.42–2.69 Å

B) Pnma, 154.2 Å³ per formula unit, energy above the lowest 0.0 kJ/mol
   Nd: 8 O at 2.38–3.12 Å
   Nd: 8 O at 2.29–3.33 Å
   Nb: 6 O at 1.93–2.04 Å
   O: 1 Nb at 2.04 Å, 3 Nd at 2.40–2.43 Å
   O: 2 Nb at 1.93–2.04 Å, 2 Nd at 2.63 Å
   O: 4 Nd at 2.29–2.40 Å
   O: 1 Nb at 1.93 Å, 4 Nd at 2.41–3.33 Å


Polymorphs of Nd3Pa (±0.6 kcal/mol)

A) P6_3/mmc, 122.2 Å³ per formula unit, energy above the lowest 2.7 kcal/mol
   Nd: 12 Nd at 3.43–4.93 Å, 4 Pa at 3.48–3.51 Å
   Pa: 12 Nd at 3.48–3.51 Å, 6 Pa at 4.96 Å
B) I4/mmm, 119.8 Å³ per formula unit, energy above the lowest 0.0 kcal/mol
   Nd: 14 Nd at 3.48–4.95 Å, 4 Pa at 3.49 Å
   Nd: 6 Pa at 3.48–4.95 Å, 12 Nd at 3.49–4.92 Å
   Pa: 14 Nd at 3.48–4.95 Å, 4 Pa at 4.92 Å